# Relaxed crystal structures (computed, machine-learned potential, ±0.05 eV/atom)

ZrMoAl6
Space group P4/mmm (No. 123), 8 atoms in the conventional cell
Cell: a = 3.851 Å, c = 8.624 Å
Zr ×1 at 0.5000 0.5000 0.5000; neighbours 12 Al at 2.72–2.93 Å, 4 Zr at 3.85 Å
Al ×1 at 0.5000 0.5000 0.0000; neighbours 4 Mo at 2.72 Å, 8 Al at 2.85 Å
Al ×1 at 0.0000 0.0000 0.5000; neighbours 4 Zr at 2.72 Å, 8 Al at 2.93 Å
Al ×4 at 0.0000 0.5000 0.2438; neighbours 8 Al at 2.72–2.93 Å, 2 Mo at 2.85 Å, 2 Zr at 2.93 Å
Mo ×1 at 0.0000 0.0000 0.0000; neighbours 12 Al at 2.72–2.85 Å
Volume 127.9 Å³ per formula unit, formation energy −0.393 eV/atom

TmIO
Space group P4/nmm (No. 129), 6 atoms in the conventional cell, origin choice 2
Cell: a = 3.871 Å, c = 9.107 Å
Tm ×2 at 0.2500 0.2500 0.1184; neighbours 4 O at 2.22 Å, 5 I at 3.30–4.01 Å
I ×2 at 0.2500 0.2500 0.6784; neighbours 5 Tm at 3.30–4.01 Å
O ×2 at 0.2500 0.7500 0.0000; neighbours 4 Tm at 2.22 Å
Volume 68.2 Å³ per formula unit, formation energy −3.005 eV/atom
Same arrangement of atoms: ThNI